## Crystal structures (computed, ±1.2 kcal/mol per atom)

RbHoS2
Space group R-3m (No. 166), 12 atoms in the conventional cell
Cell: a = 4.039 Å, c = 22.632 Å
Rb ×3 at 0.3333 0.6667 0.6667
Ho ×3 at 0.0000 0.0000 0.5000
S ×6 at 0.3333 0.6667 0.4357
Volume 106.6 Å³ per formula unit, formation energy -199 kcal/mol

RbHoSe2
Space group R-3m (No. 166), 12 atoms in the conventional cell
Cell: a = 4.196 Å, c = 23.477 Å
Rb ×3 at 0.6667 0.3333 0.3333
Ho ×3 at 0.3333 0.6667 0.1667
Se ×6 at 0.6667 0.3333 0.1013
Volume 119.3 Å³ per formula unit, formation energy -186 kcal/mol

Ho5Rh3
Space group P6_3/mcm (No. 193), 16 atoms in the conventional cell
Cell: a = 8.135 Å, c = 6.196 Å
Ho ×6 at 0.0000 0.7491 0.7500
Ho ×4 at 0.3333 0.6667 0.5000
Rh ×6 at 0.3965 0.0000 0.7500
Volume 177.6 Å³ per formula unit, formation energy -131 kcal/mol

HoRh
Space group Pm-3m (No. 221), 2 atoms in the conventional cell
Cell: a = 3.371 Å
Ho ×1 at 0.0000 0.0000 0.0000
Rh ×1 at 0.5000 0.5000 0.5000
Volume 38.3 Å³ per formula unit, formation energy -41 kcal/mol

HoRh2Sb
Space group Fm-3m (No. 225), 16 atoms in the conventional cell
Cell: a = 6.548 Å
Ho ×4 at 0.5000 0.0000 0.5000
Sb ×4 at 0.0000 0.5000 0.0000
Rh ×8 at 0.7500 0.2500 0.2500
Volume 70.2 Å³ per formula unit, formation energy -74 kcal/mol

Ho2Rh3Si5
Space group Ibam (No. 72), 40 atoms in the conventional cell
Cell: a = 9.776 Å, b = 11.546 Å, c = 5.665 Å
Ho ×8 at 0.2310 0.3673 0.0000
Si ×8 at 0.5000 0.2799 0.7500
Si ×8 at 0.6597 0.6038 0.5000
Si ×4 at 0.5000 0.0000 0.7500
Rh ×8 at 0.3923 0.1405 0.0000
Rh ×4 at 0.5000 0.5000 0.2500
Volume 159.8 Å³ per formula unit, formation energy -225 kcal/mol

HoRh2Si2
Space group I4/mmm (No. 139), 10 atoms in the conventional cell
Cell: a = 4.019 Å, c = 9.860 Å
Ho ×2 at 0.0000 0.0000 0.0000
Si ×4 at 0.0000 0.0000 0.6219
Rh ×4 at 0.5000 0.0000 0.7500
Volume 79.6 Å³ per formula unit, formation energy -130 kcal/mol

HoRh3Si2
Space group P6/mmm (No. 191), 6 atoms in the conventional cell
Cell: a = 5.462 Å, c = 3.622 Å
Ho ×1 at 0.0000 0.0000 0.0000
Si ×2 at 0.6667 0.3333 0.0000
Rh ×3 at 0.5000 0.0000 0.5000
Volume 93.6 Å³ per formula unit, formation energy -140 kcal/mol

## Distance from A to its nearest neighbours in Å of AHoX2, Fm-3m

| A \ X | Al | In | Tl |
| --- | --- | --- | --- |
| Pr |  | 3.26 | 3.29 |
| Pm | 3.11 | 3.25 | 3.27 |
| Er | 3.06 |  | 3.23 |
| Tm | 3.05 |  | 3.23 |
| Lu |  | 3.18 | 3.21 |

## HoX, X = As, Sb and Bi, space group Fm-3m (No. 225) (±0.05 eV/atom)

compound: HoAs, HoSb, HoBi
a (Å): 5.758, 6.120, 6.216
volume per formula unit (Å³): 47.7, 57.3, 60.0
energy of formation (eV/atom): -1.750, -1.363, -1.103

## Crystal structures

### Pb3Ho2Sn3S12
Space group Pmc2_1 (No. 26), 40 atoms in the conventional cell
Cell: a = 3.871 Å, b = 20.094 Å, c = 11.467 Å
Ho ×2 at 0.0000 0.6062 0.8669; neighbours 7 S at 2.75–2.82 Å
Ho ×2 at 0.0000 0.9116 0.5510; neighbours 8 S at 2.79–3.03 Å
Sn ×2 at 0.5000 0.4097 0.6739; neighbours 6 S at 2.51–2.59 Å
Sn ×2 at 0.5000 0.7494 0.6922; neighbours 6 S at 2.50–2.61 Å
Sn ×2 at 0.5000 0.9290 0.2028; neighbours 5 S at 2.43–2.54 Å
Pb ×2 at 0.0000 0.7625 0.2888; neighbours 8 S at 2.93–3.18 Å
Pb ×2 at 0.0000 0.4144 0.9862; neighbours 7 S at 2.86–3.22 Å
Pb ×2 at 0.0000 0.8777 0.9259; neighbours 8 S at 2.85–3.19 Å
S ×2 at 0.5000 0.1374 0.8911; neighbours 1 Sn at 2.54 Å, 2 Ho at 2.84 Å, 2 Pb at 3.03 Å
S ×2 at 0.5000 0.8240 0.0975; neighbours 1 Sn at 2.43 Å, 4 Pb at 2.96–3.18 Å
S ×2 at 0.5000 0.1269 0.2148; neighbours 1 Sn at 2.50 Å, 2 Ho at 2.81 Å, 2 Pb at 3.10 Å
S ×2 at 0.0000 0.3390 0.5921; neighbours 2 Sn at 2.58 Å, 1 Ho at 2.81 Å, 1 Pb at 3.04 Å
S ×2 at 0.5000 0.6244 0.6999; neighbours 1 Sn at 2.51 Å, 2 Ho at 2.75 Å, 2 Pb at 3.22 Å
S ×2 at 0.0000 0.5191 0.2572; neighbours 2 Sn at 2.59 Å, 1 Ho at 2.82 Å, 1 Pb at 2.95 Å
S ×2 at 0.5000 0.3403 0.8558; neighbours 1 Sn at 2.51 Å, 4 Pb at 2.86–2.93 Å
S ×2 at 0.0000 0.0041 0.7581; neighbours 2 Sn at 2.44 Å, 1 Ho at 3.02 Å, 1 Pb at 3.19 Å
S ×2 at 0.5000 0.5320 0.9805; neighbours 1 Sn at 2.51 Å, 2 Ho at 2.77 Å, 2 Pb at 3.05 Å
S ×2 at 0.5000 0.9906 0.0117; neighbours 1 Sn at 2.52 Å, 2 Ho at 2.79 Å, 2 Pb at 3.14 Å
S ×2 at 0.0000 0.7433 0.8449; neighbours 2 Sn at 2.61 Å, 1 Ho at 2.77 Å, 1 Pb at 2.85 Å
S ×2 at 0.0000 0.7607 0.5479; neighbours 2 Sn at 2.56 Å, 1 Pb at 2.97 Å, 1 Ho at 3.03 Å
Volume 446.0 Å³ per formula unit, formation energy -0.993 eV/atom

### Pb2Ho6Se11
Space group Cmc2_1 (No. 36), 76 atoms in the conventional cell
Cell: a = 4.049 Å, b = 13.374 Å, c = 37.586 Å
Ho ×4 at 0.5000 0.2374 0.6823; neighbours 6 Se at 2.78–2.88 Å
Ho ×4 at 0.0000 0.2473 0.3189; neighbours 6 Se at 2.78–2.94 Å
Ho ×4 at 0.5000 0.0385 0.1337; neighbours 6 Se at 2.78–2.92 Å
Ho ×4 at 0.0000 0.4850 0.8675; neighbours 6 Se at 2.80–2.87 Å
Ho ×4 at 0.0000 0.4893 0.4992; neighbours 6 Se at 2.77–2.90 Å
Ho ×4 at 0.0000 0.2425 0.9411; neighbours 7 Se at 2.83–3.12 Å
Pb ×4 at 0.0000 0.0123 0.7439; neighbours 7 Se at 2.88–3.42 Å
Pb ×4 at 0.5000 0.2853 0.0562; neighbours 7 Se at 2.91–3.36 Å
Se ×4 at 0.5000 0.1308 0.2010; neighbours 3 Ho at 2.78–2.82 Å, 2 Pb at 3.22 Å
Se ×4 at 0.0000 0.3867 0.8018; neighbours 3 Ho at 2.78–2.80 Å, 2 Pb at 3.42 Å
Se ×4 at 0.5000 0.0621 0.5683; neighbours 2 Ho at 2.77–2.80 Å, 2 Pb at 2.91 Å
Se ×4 at 0.0000 0.4028 0.4305; neighbours 4 Ho at 2.80–2.83 Å
Se ×4 at 0.5000 0.1634 0.7519; neighbours 2 Ho at 2.79 Å, 2 Pb at 2.88 Å
Se ×4 at 0.0000 0.0921 0.6649; neighbours 4 Ho at 2.88–2.92 Å, 1 Pb at 3.15 Å
Se ×4 at 0.5000 0.3833 0.3429; neighbours 4 Ho at 2.84–2.87 Å
Se ×4 at 0.5000 0.3495 0.5102; neighbours 3 Ho at 2.79–2.87 Å, 2 Pb at 3.22 Å
Se ×4 at 0.0000 0.1358 0.4813; neighbours 4 Ho at 2.90–3.00 Å, 1 Pb at 3.01 Å
Se ×4 at 0.5000 0.3298 0.6146; neighbours 3 Ho at 2.78–2.83 Å, 2 Pb at 3.36 Å
Se ×4 at 0.0000 0.1541 0.3897; neighbours 5 Ho at 2.87–3.12 Å
Volume 508.8 Å³ per formula unit, formation energy -1.805 eV/atom

### HoPd3
Space group Pm-3m (No. 221), 4 atoms in the conventional cell
Cell: a = 4.046 Å
Ho ×1 at 0.0000 0.0000 0.0000; neighbours 12 Pd at 2.86 Å, 6 Ho at 4.05 Å
Pd ×3 at 0.5000 0.0000 0.5000; neighbours 8 Pd at 2.86 Å, 4 Ho at 2.86 Å
Volume 66.3 Å³ per formula unit, formation energy -0.947 eV/atom

## Crystal structures (±5 kJ/mol per atom)

TbHoIn2
Space group Fm-3m (No. 225), 16 atoms in the conventional cell
Cell: a = 7.429 Å
Tb ×4 at 0.0000 0.0000 0.0000
Ho ×4 at 0.5000 0.0000 0.0000
In ×8 at 0.2500 0.2500 0.2500
Volume 102.5 Å³ per formula unit, formation energy -229 kJ/mol

---

Ho2TlIn
Space group Fm-3m (No. 225), 16 atoms in the conventional cell
Cell: a = 7.444 Å
Ho ×8 at 0.2500 0.2500 0.2500
Tl ×4 at 0.0000 0.0000 0.0000
In ×4 at 0.5000 0.5000 0.5000
Volume 103.1 Å³ per formula unit, formation energy -208 kJ/mol

---

HoTmIn2
Space group Fm-3m (No. 225), 16 atoms in the conventional cell
Cell: a = 7.376 Å
Ho ×4 at 0.0000 0.5000 0.5000
Tm ×4 at 0.5000 0.5000 0.5000
In ×8 at 0.7500 0.7500 0.7500
Volume 100.3 Å³ per formula unit, formation energy -222 kJ/mol

---

Ho5Ir2
Space group C2/c (No. 15), 28 atoms in the conventional cell
Cell: a = 15.528 Å, b = 6.351 Å, c = 7.170 Å, β = 97.10 °
Ho ×8 at 0.0912 0.8813 0.4211
Ho ×8 at 0.2202 0.4277 0.3167
Ho ×4 at 0.5000 0.9234 0.2500
Ir ×8 at 0.1101 0.7124 0.0767
Volume 175.4 Å³ per formula unit, formation energy -436 kJ/mol

---

Ho3Ir
Space group Pnma (No. 62), 16 atoms in the conventional cell
Cell: a = 7.197 Å, b = 9.084 Å, c = 6.249 Å
Ho ×8 at 0.1762 0.0607 0.8316
Ho ×4 at 0.0333 0.2500 0.3738
Ir ×4 at 0.3830 0.2500 0.5450
Volume 102.1 Å³ per formula unit, formation energy -219 kJ/mol

---

HoIr
Space group Pm-3m (No. 221), 2 atoms in the conventional cell
Cell: a = 3.375 Å
Ho ×1 at 0.5000 0.5000 0.5000
Ir ×1 at 0.0000 0.0000 0.0000
Volume 38.4 Å³ per formula unit, formation energy -160 kJ/mol

## Polymorphs of Ho (±0.6 kJ/mol)

A) P6_3/mmc, 30.1 Å³ per formula unit, energy above the lowest 1.2 kJ/mol; a = 3.505 Å, c = 11.306 Å
   Ho (0.000, 0.000, 0.000): 12 Ho at 3.48–3.50 Å
   Ho (0.333, 0.667, 0.250): 12 Ho at 3.48–3.50 Å
B) Fm-3m, 30.0 Å³ per formula unit, energy above the lowest 2.7 kJ/mol; a = 4.934 Å
   Ho (0.000, 0.000, 0.000): 12 Ho at 3.49 Å
C) R-3m, 30.1 Å³ per formula unit, energy above the lowest 0.8 kJ/mol; a = 3.514 Å, c = 25.361 Å
   Ho (0.333, 0.667, 0.667): 12 Ho at 3.48–3.51 Å
   Ho (0.000, 0.000, 0.778): 12 Ho at 3.45–3.51 Å
D) P6_3/mmc, 30.3 Å³ per formula unit, energy above the lowest 0.0 kJ/mol; a = 3.533 Å, c = 5.603 Å
   Ho (0.333, 0.667, 0.250): 12 Ho at 3.47–3.53 Å
E) Im-3m, 30.5 Å³ per formula unit, energy above the lowest 7.9 kJ/mol; a = 3.938 Å
   Ho (0.000, 0.000, 0.000): 14 Ho at 3.41–3.94 Å

## Crystal structures (±1.2 kcal/mol per atom)

Ag2MgHo2W4O16
Space group P1 (No. 1), 25 atoms in the conventional cell
Cell: a = 7.310 Å, b = 7.312 Å, c = 7.536 Å, α = 63.18 °, β = 62.86 °, γ = 69.49 °
Ho ×1 at 0.2953 0.7789 0.2649
Ho ×1 at 0.7093 0.2494 0.7371
Mg ×1 at 0.7065 0.3495 0.2613
Ag ×1 at 0.3798 0.7499 0.7813
Ag ×1 at 0.4576 0.0776 0.4174
W ×1 at 0.7861 0.7721 0.2209
W ×1 at 0.2213 0.2529 0.7705
W ×1 at 0.1516 0.3771 0.1591
W ×1 at 0.8719 0.6608 0.8126
O ×1 at 0.6531 0.6496 0.0959
O ×1 at 0.3550 0.3665 0.8941
O ×1 at 0.1351 0.5816 0.6269
O ×1 at 0.8699 0.4337 0.3617
O ×1 at 0.2920 0.4812 0.2231
O ×1 at 0.7240 0.5445 0.7690
O ×1 at 0.1836 0.1044 0.3021
O ×1 at 0.8212 0.9314 0.6847
O ×1 at 0.3245 0.9821 0.9349
O ×1 at 0.6808 0.0491 0.0691
O ×1 at 0.9524 0.8236 0.2983
O ×1 at 0.0521 0.1974 0.7005
O ×1 at 0.0259 0.6792 0.9799
O ×1 at 0.9747 0.3371 0.0184
O ×1 at 0.5035 0.2686 0.5502
O ×1 at 0.5113 0.7459 0.4278
Volume 314.6 Å³ per formula unit, formation energy -1339 kcal/mol

H10GeN4Se3
Space group I4_1cd (No. 110), 288 atoms in the conventional cell
Cell: a = 12.619 Å, c = 21.969 Å
Ge ×8 at 0.0000 0.5000 0.0403
Ge ×8 at 0.0000 0.5000 0.1889
H ×16 at 0.7355 0.7323 0.1641
H ×16 at 0.4180 0.4128 0.0748
H ×16 at 0.8423 0.7973 0.0902
H ×16 at 0.4215 0.4193 0.1518
H ×16 at 0.2391 0.4074 0.0766
H ×16 at 0.7260 0.8572 0.0883
H ×16 at 0.7189 0.8586 0.1928
H ×16 at 0.2358 0.4324 0.1500
H ×16 at 0.8386 0.8028 0.1954
H ×16 at 0.3692 0.5234 0.1109
Se ×16 at 0.9936 0.3590 0.1146
Se ×16 at 0.1547 0.4918 0.2447
Se ×16 at 0.3433 0.0067 0.4859
N ×16 at 0.2766 0.3917 0.1170
N ×16 at 0.7954 0.8511 0.1120
N ×16 at 0.3788 0.4415 0.1132
N ×16 at 0.7691 0.8065 0.1702
Volume 218.6 Å³ per formula unit, formation energy -72 kcal/mol

Mg2Ir5AlB2
Space group P4/mbm (No. 127), 20 atoms in the conventional cell
Cell: a = 9.354 Å, c = 2.907 Å
Mg ×4 at 0.6762 0.1762 0.0000
Al ×2 at 0.5000 0.5000 0.0000
B ×4 at 0.6259 0.8741 0.0000
Ir ×2 at 0.5000 0.0000 0.5000
Ir ×8 at 0.5712 0.7134 0.5000
Volume 127.2 Å³ per formula unit, formation energy -129 kcal/mol

## Polymorphs of AgHoS2 (±7 meV/atom)

A) P4_32_12, 88.3 Å³ per formula unit, energy above the lowest 0 meV/atom; a = 7.575 Å, c = 12.305 Å
   Ho (0.250, 0.001, 0.628): 6 S at 2.71–2.73 Å
   Ag (0.516, 0.235, 0.431): 5 S at 2.50–3.24 Å
   S (0.981, 0.731, 0.093): 3 Ag at 2.50–3.24 Å, 3 Ho at 2.71–2.73 Å
   S (0.519, 0.269, 0.099): 2 Ag at 2.50–2.89 Å, 3 Ho at 2.71–2.73 Å
B) P4_12_12, 88.3 Å³ per formula unit, energy above the lowest 0 meV/atom; a = 7.574 Å, c = 12.318 Å
   Ho (0.501, 0.250, 0.622): 6 S at 2.71–2.73 Å
   Ag (0.984, 0.736, 0.181): 5 S at 2.50–3.24 Å
   S (0.730, 0.980, 0.593): 3 Ag at 2.50–3.24 Å, 3 Ho at 2.71–2.73 Å
   S (0.269, 0.519, 0.599): 2 Ag at 2.50–2.90 Å, 3 Ho at 2.71–2.73 Å